Crystal structures (calculated, machine-learned potential, ±0.7 kcal/mol per atom)

Er4MnS7
Space group Cm (No. 8), 24 atoms in the conventional cell
Cell: a = 12.440 Å, b = 3.755 Å, c = 11.330 Å, β = 105.19 °
Er ×2 at 0.8064 0.5000 0.2038; neighbours 8 S at 2.68–3.59 Å
Er ×2 at 0.6935 0.0000 0.8014; neighbours 8 S at 2.67–3.62 Å
Er ×2 at 0.8864 0.0000 0.5682; neighbours 6 S at 2.63–2.74 Å
Er ×2 at 0.5001 0.5000 0.0051; neighbours 6 S at 2.62–2.69 Å
Mn ×2 at 0.6149 0.5000 0.4219; neighbours 6 S at 2.53–2.66 Å
S ×2 at 0.9636 0.0000 0.2226; neighbours 1 Mn at 2.53 Å, 3 Er at 2.62–2.68 Å
S ×2 at 0.5376 0.5000 0.7851; neighbours 4 Er at 2.65–2.68 Å
S ×2 at 0.6608 0.0000 0.0506; neighbours 5 Er at 2.69–2.96 Å
S ×2 at 0.8398 0.5000 0.9486; neighbours 5 Er at 2.69–3.03 Å
S ×2 at 0.7578 0.5000 0.6421; neighbours 1 Mn at 2.66 Å, 4 Er at 2.74–2.86 Å
S ×2 at 0.7345 0.0000 0.3521; neighbours 2 Mn at 2.64 Å, 3 Er at 2.67–2.82 Å
S ×2 at 0.5042 0.0000 0.4985; neighbours 2 Mn at 2.61 Å, 4 Er at 2.63–3.62 Å
Volume 255.4 Å³ per formula unit, formation energy -602 kcal/mol

Er6MnSi2S14
Space group P3 (No. 143), 23 atoms in the conventional cell
Cell: a = 9.744 Å, c = 5.593 Å
Er ×3 at 0.3071 0.1033 0.7485; neighbours 8 S at 2.73–3.11 Å
Er ×3 at 0.0251 0.5623 0.2441; neighbours 8 S at 2.71–3.07 Å
Mn ×1 at 0.6667 0.3333 0.5208; neighbours 6 S at 2.55–2.57 Å
Si ×1 at 0.0000 0.0000 0.1633; neighbours 4 S at 2.09–2.13 Å
Si ×1 at 0.3333 0.6667 0.6566; neighbours 4 S at 2.09–2.13 Å
S ×1 at 0.0000 0.0000 0.5364; neighbours 1 Si at 2.09 Å, 3 Er at 2.89 Å
S ×1 at 0.3333 0.6667 0.0303; neighbours 1 Si at 2.09 Å, 3 Er at 2.90 Å
S ×3 at 0.4127 0.1733 0.2806; neighbours 1 Mn at 2.55 Å, 4 Er at 2.71–3.11 Å
S ×3 at 0.9205 0.4952 0.7684; neighbours 1 Mn at 2.57 Å, 4 Er at 2.73–3.07 Å
S ×3 at 0.1459 0.2285 0.0112; neighbours 1 Si at 2.13 Å, 3 Er at 2.74–2.92 Å
S ×3 at 0.1874 0.4380 0.5060; neighbours 1 Si at 2.13 Å, 3 Er at 2.75–2.93 Å
Volume 459.9 Å³ per formula unit, formation energy -1012 kcal/mol
Same arrangement of atoms: Ho6MnGe2S14, La6FeSi2S14, Tm6MnGe2S14, ZnY6Ge2S14

* * *

Crystal structures (±0.03 eV per atom)

Er4Mo4O11
Space group Pbam (No. 55), 76 atoms in the conventional cell
Cell: a = 10.576 Å, b = 15.681 Å, c = 5.629 Å
Er ×4 at 0.6176 0.0784 0.5000
Er ×4 at 0.4007 0.2380 0.5000
Er ×4 at 0.4213 0.0993 0.0000
Er ×4 at 0.1863 0.2765 0.0000
Mo ×4 at 0.9161 0.0605 0.5000
Mo ×4 at 0.9085 0.0676 0.0000
Mo ×8 at 0.8667 0.9158 0.7709
O ×4 at 0.0000 0.5000 0.7458
O ×4 at 0.2316 0.0238 0.5000
O ×4 at 0.0488 0.1539 0.5000
O ×4 at 0.2445 0.0133 0.0000
O ×4 at 0.0399 0.1643 0.0000
O ×8 at 0.3112 0.3616 0.2603
O ×8 at 0.9599 0.6739 0.7475
O ×8 at 0.2241 0.6746 0.7642
Volume 233.4 Å³ per formula unit, formation energy -56.32 eV per formula unit

Er2MoO6
Space group C2/c (No. 15), 72 atoms in the conventional cell
Cell: a = 16.211 Å, b = 10.928 Å, c = 5.298 Å, β = 108.35 °
Er ×8 at 0.8314 0.3836 0.6211
Er ×4 at 0.0000 0.8641 0.2500
Er ×4 at 0.0000 0.3930 0.2500
Mo ×8 at 0.3456 0.6414 0.0618
O ×8 at 0.9083 0.5188 0.9215
O ×8 at 0.9276 0.2653 0.9187
O ×8 at 0.8944 0.2199 0.3725
O ×8 at 0.2640 0.4494 0.6357
O ×8 at 0.4208 0.4680 0.5130
O ×8 at 0.2710 0.7050 0.7573
Volume 111.4 Å³ per formula unit, formation energy -28.73 eV per formula unit

Er6MoO12
Space group P-1 (No. 2), 19 atoms in the conventional cell
Cell: a = 4.998 Å, b = 7.197 Å, c = 8.897 Å, α = 99.47 °, β = 93.73 °, γ = 102.00 °
Er ×2 at 0.5502 0.2965 0.0528
Er ×2 at 0.5915 0.0972 0.3438
Er ×2 at 0.0875 0.6165 0.2475
Mo ×1 at 0.0000 0.0000 0.0000
O ×2 at 0.0360 0.7435 0.0372
O ×2 at 0.3103 0.0220 0.8861
O ×2 at 0.2366 0.1219 0.1785
O ×2 at 0.2729 0.8633 0.4156
O ×2 at 0.4484 0.5703 0.1509
O ×2 at 0.7975 0.3651 0.2840
Volume 307.1 Å³ per formula unit, formation energy -61.96 eV per formula unit

RbErMo2O8
Space group Pbcn (No. 60), 48 atoms in the conventional cell
Cell: a = 5.050 Å, b = 18.925 Å, c = 7.912 Å
Rb ×4 at 0.0000 0.2267 0.7500
Er ×4 at 0.0000 0.9956 0.7500
Mo ×8 at 0.0236 0.5967 0.5121
O ×8 at 0.1014 0.6812 0.9811
O ×8 at 0.2666 0.9050 0.8338
O ×8 at 0.2493 0.9674 0.5039
O ×8 at 0.2422 0.5897 0.6884
Volume 189.0 Å³ per formula unit, formation energy -30.83 eV per formula unit

Sr2ErMoO6
Space group P2_1/c (No. 14), 20 atoms in the conventional cell
Cell: a = 5.729 Å, b = 5.787 Å, c = 9.972 Å, β = 124.49 °
Sr ×4 at 0.7436 0.0367 0.7477
Er ×2 at 0.0000 0.0000 0.5000
Mo ×2 at 0.5000 0.0000 0.0000
O ×4 at 0.8094 0.0193 0.2375
O ×4 at 0.6547 0.2179 0.4604
O ×4 at 0.2630 0.3119 0.5337
Volume 136.2 Å³ per formula unit, formation energy -30.81 eV per formula unit

TlErMo2O8
Space group Pbcn (No. 60), 48 atoms in the conventional cell
Cell: a = 5.047 Å, b = 18.684 Å, c = 7.885 Å
Er ×4 at 0.5000 0.9949 0.7500
Tl ×4 at 0.5000 0.2273 0.7500
Mo ×8 at 0.5218 0.5980 0.5154
O ×8 at 0.6050 0.6836 0.9791
O ×8 at 0.7681 0.9034 0.8371
O ×8 at 0.7490 0.9672 0.5054
O ×8 at 0.7423 0.5908 0.6926
Volume 185.9 Å³ per formula unit, formation energy -28.27 eV per formula unit